Relaxed crystal structure (calculated, from a machine-learned potential, ±0.7 kcal/mol per atom)

Tl3GeTe3
Space group P-1 (No. 2), 28 atoms in the conventional cell
Cell: a = 9.290 Å, b = 9.598 Å, c = 10.490 Å, α = 89.05 °, β = 83.82 °, γ = 78.72 °
Tl ×2 at 0.1933 0.1507 0.1589
Tl ×2 at 0.3150 0.2834 0.7612
Tl ×2 at 0.5102 0.3828 0.3624
Tl ×2 at 0.9066 0.0370 0.3570
Tl ×2 at 0.9008 0.4360 0.6593
Tl ×2 at 0.6397 0.2216 0.9112
Ge ×2 at 0.5796 0.9800 0.5858
Ge ×2 at 0.9062 0.4268 0.0152
Te ×2 at 0.1322 0.6200 0.7425
Te ×2 at 0.6790 0.5645 0.9146
Te ×2 at 0.0061 0.1921 0.8938
Te ×2 at 0.6898 0.2066 0.5947
Te ×2 at 0.5837 0.0742 0.2124
Te ×2 at 0.7907 0.7667 0.5215
Volume 228.0 Å³ per formula unit, formation energy -36 kcal/mol